Relaxed crystal structure (calculated, machine-learned potential, ±0.03 eV per atom)

### TaP4S5Cl5
Space group P2_1/c (No. 14), 60 atoms in the conventional cell
Cell: a = 6.791 Å, b = 12.952 Å, c = 17.393 Å, β = 103.68 °
Ta ×4 at 0.2273 0.8118 0.5263
P ×4 at 0.5793 0.5646 0.2938
P ×4 at 0.1936 0.6388 0.6122
P ×4 at 0.7269 0.1757 0.7555
P ×4 at 0.8981 0.5009 0.6935
S ×4 at 0.1251 0.1138 0.2086
S ×4 at 0.5060 0.0614 0.7142
S ×4 at 0.1001 0.0802 0.9129
S ×4 at 0.3904 0.5202 0.5989
S ×4 at 0.0044 0.8766 0.2725
Cl ×4 at 0.5493 0.6992 0.1107
Cl ×4 at 0.6647 0.1976 0.0591
Cl ×4 at 0.1094 0.8822 0.6303
Cl ×4 at 0.7336 0.0386 0.5341
Cl ×4 at 0.1049 0.2230 0.5379
Volume 371.6 Å³ per formula unit, formation energy -10.86 eV per formula unit